Crystal structure (calculated, machine-learned potential, ±0.03 eV per atom)

Pr3TiCl5O4
Space group P2_1/c (No. 14), 52 atoms in the conventional cell
Cell: a = 4.013 Å, b = 14.375 Å, c = 16.489 Å, β = 90.02 °
Pr ×4 at 0.7494 0.2629 0.1309; neighbours 3 O at 2.23–2.76 Å, 7 Cl at 2.89–3.24 Å
Pr ×4 at 0.7497 0.0849 0.3800; neighbours 3 O at 2.24–2.83 Å, 7 Cl at 2.90–3.19 Å
Pr ×4 at 0.7503 0.5834 0.6182; neighbours 3 O at 2.26–2.94 Å, 7 Cl at 2.95–3.29 Å
Ti ×4 at 0.7155 0.5891 0.2921; neighbours 5 O at 1.84–2.17 Å
Cl ×4 at 0.7500 0.7158 0.0219; neighbours 5 Pr at 3.19–3.29 Å
Cl ×4 at 0.7498 0.0970 0.0180; neighbours 4 Pr at 3.02–3.08 Å
Cl ×4 at 0.7497 0.9013 0.2966; neighbours 4 Pr at 2.95–3.07 Å
Cl ×4 at 0.7498 0.2744 0.3197; neighbours 4 Pr at 2.90–3.12 Å
Cl ×4 at 0.7503 0.4442 0.0548; neighbours 4 Pr at 2.89–3.05 Å
O ×4 at 0.7442 0.0929 0.2084; neighbours 2 Ti at 1.85–2.17 Å, 3 Pr at 2.76–2.94 Å
O ×4 at 0.7511 0.7006 0.3463; neighbours 1 Ti at 1.84 Å, 2 Pr at 2.23 Å
O ×4 at 0.7510 0.5907 0.1810; neighbours 1 Ti at 1.84 Å, 2 Pr at 2.24 Å
O ×4 at 0.7506 0.4802 0.3498; neighbours 1 Ti at 1.84 Å, 2 Pr at 2.26 Å
Volume 237.8 Å³ per formula unit, formation energy -41.34 eV per formula unit


Crystal structures (±0.05 eV/atom)

### CsTlBr3
Space group P4mm (No. 99), 5 atoms in the conventional cell
Cell: a = 5.665 Å, c = 5.665 Å
Cs ×1 at 0.5000 0.5000 0.9898; neighbours 12 Br at 3.99–4.02 Å
Tl ×1 at 0.0000 0.0000 0.4869; neighbours 6 Br at 2.83 Å
Br ×2 at 0.0000 0.5000 0.4869; neighbours 2 Tl at 2.83 Å, 4 Cs at 3.99–4.02 Å
Br ×1 at 0.0000 0.0000 0.9868; neighbours 2 Tl at 2.83 Å, 4 Cs at 4.01 Å
Volume 181.8 Å³ per formula unit, formation energy -1.215 eV/atom
Same arrangement of atoms: RbCaCl3, SrZrO3, KAgBr3, CsTlCl3

### KMg14Zn
Space group Amm2 (No. 38), 32 atoms in the conventional cell
Cell: a = 10.455 Å, b = 6.422 Å, c = 11.323 Å
K ×2 at 0.5000 0.0000 0.6783; neighbours 2 Zn at 3.22 Å, 10 Mg at 3.23–3.34 Å
Mg ×2 at 0.0000 0.5000 0.6679; neighbours 12 Mg at 3.14–3.31 Å
Mg ×2 at 0.0000 0.0000 0.6655; neighbours 12 Mg at 3.14–3.27 Å
Mg ×4 at 0.5000 0.7437 0.4283; neighbours 1 Zn at 2.98 Å, 8 Mg at 3.13–3.34 Å, 2 K at 3.23–3.28 Å
Mg ×4 at 0.0000 0.7559 0.4156; neighbours 12 Mg at 3.10–3.35 Å
Mg ×8 at 0.2424 0.7449 0.5801; neighbours 10 Mg at 3.14–3.34 Å, 1 Zn at 3.23 Å, 1 K at 3.34 Å
Mg ×4 at 0.2665 0.0000 0.3265; neighbours 1 Zn at 3.14 Å, 11 Mg at 3.16–3.35 Å
Mg ×4 at 0.2359 0.5000 0.3368; neighbours 11 Mg at 3.10–3.34 Å, 1 K at 3.29 Å
Zn ×2 at 0.5000 0.5000 0.6527; neighbours 8 Mg at 2.98–3.23 Å, 2 K at 3.22 Å
Volume 380.2 Å³ per formula unit, formation energy 0.099 eV/atom

### Dy2YTaO7
Space group Cmcm (No. 63), 44 atoms in the conventional cell
Cell: a = 7.362 Å, b = 10.473 Å, c = 7.469 Å
Dy ×8 at 0.2331 0.7670 0.7500; neighbours 7 O at 2.19–2.46 Å
Y ×4 at 0.5000 0.0000 0.0000; neighbours 8 O at 2.30–2.59 Å
Ta ×4 at 0.0000 0.0000 0.0000; neighbours 6 O at 1.97–1.99 Å
O ×4 at 0.5000 0.4349 0.7500; neighbours 2 Ta at 1.99 Å, 2 Dy at 2.46 Å
O ×16 at 0.1981 0.8755 0.0310; neighbours 1 Ta at 1.97 Å, 2 Dy at 2.27–2.40 Å, 1 Y at 2.59 Å
O ×4 at 0.5000 0.8628 0.2500; neighbours 2 Dy at 2.19 Å, 2 Y at 2.36 Å
O ×4 at 0.5000 0.8713 0.7500; neighbours 2 Dy at 2.25 Å, 2 Y at 2.30 Å
Volume 144.0 Å³ per formula unit, formation energy -3.752 eV/atom

### Rb2UO4
Space group I4/mmm (No. 139), 14 atoms in the conventional cell
Cell: a = 4.340 Å, c = 13.815 Å
Rb ×4 at 0.0000 0.0000 0.3471; neighbours 9 O at 2.87–3.07 Å
U ×2 at 0.0000 0.0000 0.0000; neighbours 6 O at 1.92–2.17 Å
O ×4 at 0.5000 0.0000 0.5000; neighbours 2 U at 2.17 Å, 4 Rb at 3.03 Å
O ×4 at 0.5000 0.5000 0.3608; neighbours 1 U at 1.92 Å, 5 Rb at 2.87–3.07 Å
Volume 130.1 Å³ per formula unit, formation energy -2.872 eV/atom
Same arrangement of atoms: Ca2GeO4, Cs2TmH4, Eu2TiO4, Cs2CaCl4